Relaxed crystal structures (computed, ±0.7 kcal/mol per atom)

K2RuNI5O
Space group Pnma (No. 62), 40 atoms in the conventional cell
Cell: a = 14.575 Å, b = 11.425 Å, c = 7.663 Å
K ×8 at 0.8581 0.5003 0.6538; neighbours 10 I at 3.61–4.11 Å
Ru ×4 at 0.8928 0.7500 0.1806; neighbours 1 N at 1.74 Å, 5 I at 2.71–2.73 Å
I ×4 at 0.2212 0.2500 0.0989; neighbours 1 Ru at 2.71 Å, 4 K at 3.61–3.99 Å
I ×8 at 0.8903 0.9873 0.1870; neighbours 1 Ru at 2.71 Å, 4 K at 3.61–4.11 Å
I ×4 at 0.7401 0.7500 0.3878; neighbours 1 Ru at 2.73 Å, 4 K at 3.67–3.91 Å
I ×4 at 0.5012 0.2500 0.9731; neighbours 1 Ru at 2.72 Å, 4 K at 3.67–3.78 Å
N ×4 at 0.0167 0.2500 0.9668; neighbours 1 O at 1.15 Å, 1 Ru at 1.74 Å
O ×4 at 0.9632 0.2500 0.0763; neighbours 1 N at 1.15 Å
Volume 319.0 Å³ per formula unit, formation energy -182 kcal/mol

K2NaNdI6
Space group Fm-3m (No. 225), 40 atoms in the conventional cell
Cell: a = 12.149 Å
K ×8 at 0.7500 0.2500 0.2500; neighbours 12 I at 4.30 Å
Na ×4 at 0.0000 0.0000 0.5000; neighbours 6 I at 3.03 Å
Nd ×4 at 0.5000 0.5000 0.0000; neighbours 6 I at 3.04 Å
I ×24 at 0.7505 0.0000 0.5000; neighbours 1 Na at 3.03 Å, 1 Nd at 3.04 Å, 4 K at 4.30 Å
Volume 448.3 Å³ per formula unit, formation energy -356 kcal/mol
Same arrangement of atoms: Rb2CuYBr6, Cs2NaIrF6, Ba2MnUO6, Rb2AgScI6